Crystal structures of RbMg6Hf (calculated, ±5 kJ/mol)

a) P-6m2, 203.3 Å³ per formula unit, energy above the lowest 0.0 kJ/mol; a = 6.693 Å, c = 5.241 Å
   Rb (0.333, 0.667, 0.000): 12 Mg at 3.34 Å, 6 Hf at 4.67 Å, 2 Rb at 5.24 Å
   Hf (0.000, 0.000, 0.500): 12 Mg at 3.19–3.35 Å, 6 Rb at 4.67 Å
   Mg (0.843, 0.157, 0.000): 6 Mg at 3.16–3.25 Å, 2 Hf at 3.19 Å, 2 Rb at 3.35 Å
   Mg (0.512, 0.488, 0.500): 6 Mg at 3.11–3.25 Å, 2 Rb at 3.34 Å, 2 Hf at 3.35 Å
b) P4/mmm, 212.7 Å³ per formula unit, energy above the lowest 2.5 kJ/mol; a = 6.804 Å, c = 4.594 Å
   Rb (0.500, 0.500, 0.500): 12 Mg at 3.40–3.55 Å, 2 Rb at 4.59 Å, 4 Hf at 4.81 Å
   Hf (0.000, 0.000, 0.500): 12 Mg at 3.12–3.40 Å, 4 Rb at 4.81 Å
   Mg (0.500, 0.000, 0.500): 8 Mg at 3.34 Å, 2 Rb at 3.40 Å, 2 Hf at 3.40 Å
   Mg (0.219, 0.781, 0.000): 6 Mg at 2.98–3.34 Å, 2 Hf at 3.12 Å, 2 Rb at 3.55 Å